Polymorphs of PrO2 (calculated, machine-learned potential, ±7 meV/atom)

a) Pnma, 36.0 Å³ per formula unit, energy above the lowest 102 meV/atom; a = 5.888 Å, b = 3.597 Å, c = 6.796 Å
   Pr (0.247, 0.250, 0.901): 9 O at 2.21–2.79 Å
   O (0.138, 0.250, 0.576): 4 Pr at 2.26–2.31 Å
   O (0.021, 0.250, 0.159): 5 Pr at 2.21–2.79 Å

b) Fm-3m, 38.4 Å³ per formula unit, energy above the lowest 0 meV/atom; a = 5.354 Å
   Pr (0.000, 0.000, 0.500): 8 O at 2.32 Å
   O (0.750, 0.250, 0.250): 4 Pr at 2.32 Å

* * *

Polymorphs of PrOF

A) R-3m, 44.4 Å³ per formula unit, energy above the lowest 0 meV/atom
   Pr: 4 O at 2.36 Å, 4 F at 2.52 Å
   O: 4 Pr at 2.36 Å
   F: 4 Pr at 2.52 Å
B) F-43m, 44.1 Å³ per formula unit, energy above the lowest 47 meV/atom
   Pr: 4 F at 2.43 Å, 4 O at 2.43 Å
   O: 4 Pr at 2.43 Å
   F: 4 Pr at 2.43 Å

* * *

Polymorphs of PrPO4 (±4 kJ/mol)

A) I4_1/amd, 78.3 Å³ per formula unit, energy above the lowest 18.5 kJ/mol
   Pr: 8 O at 2.42–2.47 Å
   P: 4 O at 1.54 Å
   O: 1 P at 1.54 Å, 2 Pr at 2.42–2.47 Å
B) P2_1/c, 72.9 Å³ per formula unit, energy above the lowest 0.0 kJ/mol
   Pr: 10 O at 2.43–3.16 Å
   P: 4 O at 1.53–1.55 Å
   O: 1 P at 1.53 Å, 2 Pr at 2.43–2.49 Å
   O: 1 P at 1.54 Å, 3 Pr at 2.44–3.16 Å
   O: 1 P at 1.53 Å, 2 Pr at 2.44–2.49 Å
   O: 1 P at 1.55 Å, 3 Pr at 2.53–2.76 Å

* * *

Polymorphs of PrPb2 (±0.5 kcal/mol)

1) I4_1/amd, 85.4 Å³ per formula unit, energy above the lowest 0.0 kcal/mol; a = 4.616 Å, c = 32.057 Å; origin choice 2
   Pr (0.000, 0.750, 0.699): 10 Pb at 3.29–3.58 Å, 7 Pr at 4.02–4.72 Å
   Pb (0.500, 0.250, 0.375): 4 Pb at 3.26 Å, 4 Pr at 3.29–3.31 Å
   Pb (0.500, 0.250, 0.534): 2 Pb at 3.18 Å, 6 Pr at 3.31–3.58 Å
2) C2/m, 85.9 Å³ per formula unit, energy above the lowest 16.3 kcal/mol; a = 5.562 Å, b = 10.970 Å, c = 3.791 Å, β = 132.1 °
   Pr (0.000, 0.000, 0.500): 10 Pb at 3.41–3.51 Å, 4 Pr at 3.79–4.13 Å
   Pb (0.000, 0.680, 0.500): 4 Pb at 3.18–3.21 Å, 5 Pr at 3.41–3.51 Å

* * *

Polymorphs of PrPdAs (±1.9 kJ/mol)

A) P6_3/mmc, 62.7 Å³ per formula unit, energy above the lowest 0.0 kJ/mol
   Pr: 6 Pd at 3.16 Å, 6 As at 3.16 Å, 8 Pr at 3.86–4.33 Å
   As: 3 Pd at 2.50 Å, 6 Pr at 3.16 Å
   Pd: 3 As at 2.50 Å, 6 Pr at 3.16 Å

B) P6/mmm, 65.6 Å³ per formula unit, energy above the lowest 166.7 kJ/mol
   Pr: 6 Pd at 3.18 Å, 6 As at 3.22 Å, 8 Pr at 3.72–4.48 Å
   As: 3 As at 2.58 Å, 6 Pr at 3.22 Å
   Pd: 3 Pd at 2.58 Å, 6 Pr at 3.18 Å

* * *

Polymorphs of PrPtSn (±7 meV/atom)

A) P-62m, 66.9 Å³ per formula unit, relative energy 0 meV/atom; a = 7.523 Å, c = 4.096 Å
   Pr (0.589, 0.589, 0.500): 5 Pt at 3.06–3.09 Å, 6 Sn at 3.26–3.39 Å, 6 Pr at 3.94–4.10 Å
   Sn (0.000, 0.747, 0.000): 4 Pt at 2.80–2.86 Å, 6 Pr at 3.26–3.39 Å, 2 Sn at 3.30 Å
   Pt (0.667, 0.333, 0.000): 3 Sn at 2.86 Å, 6 Pr at 3.06 Å
   Pt (0.000, 0.000, 0.500): 6 Sn at 2.80 Å, 3 Pr at 3.09 Å

B) Pnma, 67.6 Å³ per formula unit, relative energy 1 meV/atom; a = 7.378 Å, b = 4.607 Å, c = 7.950 Å
   Pr (0.488, 0.750, 0.804): 6 Pt at 3.06–3.54 Å, 6 Sn at 3.21–3.37 Å, 6 Pr at 3.79–4.61 Å
   Sn (0.677, 0.250, 0.584): 4 Pt at 2.70–2.85 Å, 6 Pr at 3.21–3.37 Å
   Pt (0.790, 0.250, 0.910): 4 Sn at 2.70–2.85 Å, 6 Pr at 3.06–3.54 Å